## Relaxed crystal structures (calculated, machine-learned potential, ±0.07 eV per atom)

### CoH10C4N4O8
Space group Pna2_1 (No. 33), 108 atoms in the conventional cell
Cell: a = 9.822 Å, b = 8.380 Å, c = 11.695 Å
Co ×4 at 0.9401 0.2796 0.9608; neighbours 4 O at 2.05–2.15 Å, 2 N at 2.12–2.17 Å
H ×4 at 0.1124 0.1646 0.1217; neighbours 1 N at 1.02 Å
H ×4 at 0.1587 0.1044 0.9918; neighbours 1 N at 1.02 Å
H ×4 at 0.0680 0.8772 0.0758; neighbours 1 N at 1.02 Å
H ×4 at 0.1084 0.5433 0.9580; neighbours 1 N at 1.03 Å
H ×4 at 0.1213 0.4548 0.8339; neighbours 1 N at 1.02 Å
H ×4 at 0.9905 0.7001 0.8211; neighbours 1 N at 1.03 Å
H ×4 at 0.0130 0.2081 0.7475; neighbours 1 O at 0.98 Å
H ×4 at 0.0204 0.0504 0.8150; neighbours 1 O at 0.98 Å
H ×4 at 0.8409 0.3615 0.1655; neighbours 1 O at 0.98 Å
H ×4 at 0.8934 0.5218 0.1119; neighbours 1 O at 0.98 Å
C ×4 at 0.8771 0.9743 0.0510; neighbours 1 O at 1.24 Å, 1 N at 1.32 Å, 1 C at 1.54 Å
C ×4 at 0.8117 0.8113 0.0789; neighbours 2 O at 1.24–1.26 Å, 1 C at 1.54 Å
C ×4 at 0.8295 0.5455 0.8449; neighbours 1 O at 1.25 Å, 1 N at 1.32 Å, 1 C at 1.54 Å
C ×4 at 0.7284 0.6682 0.7968; neighbours 2 O at 1.25 Å, 1 C at 1.54 Å
N ×4 at 0.0776 0.1245 0.0445; neighbours 2 H at 1.02 Å, 1 N at 1.41 Å, 1 Co at 2.12 Å
N ×4 at 0.0112 0.9778 0.0621; neighbours 1 H at 1.02 Å, 1 C at 1.32 Å, 1 N at 1.41 Å
N ×4 at 0.0536 0.4831 0.8968; neighbours 2 H at 1.02 Å, 1 N at 1.41 Å, 1 Co at 2.17 Å
N ×4 at 0.9577 0.5914 0.8509; neighbours 1 H at 1.03 Å, 1 C at 1.32 Å, 1 N at 1.41 Å
O ×4 at 0.8087 0.0919 0.0207; neighbours 1 C at 1.24 Å, 1 Co at 2.15 Å
O ×4 at 0.6941 0.7891 0.0442; neighbours 1 C at 1.24 Å
O ×4 at 0.8873 0.7165 0.1334; neighbours 1 C at 1.26 Å
O ×4 at 0.7895 0.4117 0.8774; neighbours 1 C at 1.25 Å, 1 Co at 2.09 Å
O ×4 at 0.6057 0.6300 0.7997; neighbours 1 C at 1.25 Å
O ×4 at 0.7785 0.7950 0.7594; neighbours 1 C at 1.25 Å
O ×4 at 0.9719 0.1526 0.8123; neighbours 2 H at 0.98 Å, 1 Co at 2.06 Å
O ×4 at 0.9039 0.4051 0.1082; neighbours 2 H at 0.98 Å, 1 Co at 2.05 Å
Volume 240.7 Å³ per formula unit, formation energy -20.24 eV per formula unit

### SrH16O10
Space group P1 (No. 1), 54 atoms in the conventional cell
Cell: a = 6.262 Å, b = 6.356 Å, c = 11.095 Å, α = 88.79 °, β = 89.68 °, γ = 89.75 °
Sr ×1 at 0.9884 0.9955 0.7521; neighbours 8 O at 2.53–2.70 Å
Sr ×1 at 0.9901 0.9911 0.2472; neighbours 8 O at 2.59–2.65 Å
H ×1 at 0.2800 0.6245 0.6406; neighbours 1 O at 1.01 Å
H ×1 at 0.2680 0.8434 0.5801; neighbours 1 O at 0.96 Å
H ×1 at 0.7242 0.3728 0.6432; neighbours 1 O at 0.98 Å
H ×1 at 0.8519 0.2977 0.5313; neighbours 1 O at 0.97 Å
H ×1 at 0.6135 0.7083 0.6487; neighbours 1 O at 1.00 Å
H ×1 at 0.6919 0.8444 0.5377; neighbours 1 O at 0.98 Å
H ×1 at 0.4682 0.0496 0.6394; neighbours 1 O at 0.98 Å
H ×1 at 0.3835 0.2796 0.6507; neighbours 1 O at 1.01 Å
H ×1 at 0.7231 0.6084 0.1450; neighbours 1 O at 1.00 Å
H ×1 at 0.9630 0.5501 0.1298; neighbours 1 O at 0.98 Å
H ×1 at 0.2753 0.3808 0.1423; neighbours 1 O at 1.00 Å
H ×1 at 0.1325 0.3044 0.0355; neighbours 1 O at 0.98 Å
H ×1 at 0.4400 0.9590 0.1315; neighbours 1 O at 0.98 Å
H ×1 at 0.3850 0.7197 0.1471; neighbours 1 O at 1.00 Å
H ×1 at 0.6101 0.2708 0.1418; neighbours 1 O at 1.00 Å
H ×1 at 0.6789 0.1344 0.0317; neighbours 1 O at 0.98 Å
H ×1 at 0.7099 0.3742 0.3457; neighbours 1 O at 1.00 Å
H ×1 at 0.9504 0.4272 0.3599; neighbours 1 O at 0.98 Å
H ×1 at 0.2585 0.5969 0.3438; neighbours 1 O at 1.00 Å
H ×1 at 0.1203 0.6666 0.4540; neighbours 1 O at 0.98 Å
H ×1 at 0.3754 0.2698 0.3481; neighbours 1 O at 1.00 Å
H ×1 at 0.3056 0.1455 0.4641; neighbours 1 O at 0.98 Å
H ×1 at 0.5395 0.9530 0.3669; neighbours 1 O at 0.98 Å
H ×1 at 0.6000 0.7170 0.3483; neighbours 1 O at 1.00 Å
H ×1 at 0.0146 0.4370 0.8643; neighbours 1 O at 0.98 Å
H ×1 at 0.2547 0.3783 0.8504; neighbours 1 O at 1.00 Å
H ×1 at 0.7043 0.6052 0.8518; neighbours 1 O at 1.00 Å
H ×1 at 0.8454 0.6803 0.9597; neighbours 1 O at 0.98 Å
H ×1 at 0.5375 0.0278 0.8663; neighbours 1 O at 0.98 Å
H ×1 at 0.5928 0.2670 0.8497; neighbours 1 O at 1.00 Å
H ×1 at 0.2995 0.8495 0.9660; neighbours 1 O at 0.98 Å
H ×1 at 0.3698 0.7139 0.8555; neighbours 1 O at 1.00 Å
O ×1 at 0.4831 0.4942 0.6844; neighbours 1 O at 1.49 Å
O ×1 at 0.4961 0.4966 0.1769; neighbours 1 O at 1.49 Å
O ×1 at 0.4882 0.4913 0.3111; neighbours 1 O at 1.49 Å
O ×1 at 0.4812 0.4897 0.8186; neighbours 1 O at 1.49 Å
O ×1 at 0.1753 0.7299 0.6053; neighbours 2 H at 0.96–1.01 Å, 1 Sr at 2.64 Å
O ×1 at 0.8532 0.2954 0.6191; neighbours 2 H at 0.97 Å, 1 Sr at 2.53 Å
O ×1 at 0.6756 0.8477 0.6252; neighbours 2 H at 0.98–1.00 Å, 1 Sr at 2.61 Å
O ×1 at 0.3372 0.1325 0.6299; neighbours 2 H at 0.98–1.01 Å, 1 Sr at 2.70 Å
O ×1 at 0.8648 0.6696 0.1218; neighbours 2 H at 0.98–1.00 Å, 1 Sr at 2.62 Å
O ×1 at 0.1344 0.3164 0.1233; neighbours 2 H at 0.98–1.00 Å, 1 Sr at 2.62 Å
O ×1 at 0.3205 0.8609 0.1272; neighbours 2 H at 0.98–1.00 Å, 1 Sr at 2.60 Å
O ×1 at 0.6691 0.1306 0.1198; neighbours 2 H at 0.98–1.00 Å, 1 Sr at 2.61 Å
O ×1 at 0.8508 0.3093 0.3668; neighbours 2 H at 0.98–1.00 Å, 1 Sr at 2.59 Å
O ×1 at 0.1150 0.6541 0.3663; neighbours 2 H at 0.98–1.00 Å, 1 Sr at 2.61 Å
O ×1 at 0.3119 0.1329 0.3766; neighbours 2 H at 0.98–1.00 Å, 1 Sr at 2.65 Å
O ×1 at 0.6603 0.8553 0.3716; neighbours 2 H at 0.98–1.00 Å, 1 Sr at 2.62 Å
O ×1 at 0.1126 0.3175 0.8733; neighbours 2 H at 0.98–1.00 Å, 1 Sr at 2.60 Å
O ×1 at 0.8449 0.6690 0.8719; neighbours 2 H at 0.98–1.00 Å, 1 Sr at 2.60 Å
O ×1 at 0.6569 0.1261 0.8707; neighbours 2 H at 0.98–1.00 Å, 1 Sr at 2.59 Å
O ×1 at 0.3098 0.8536 0.8780; neighbours 2 H at 0.98–1.00 Å, 1 Sr at 2.60 Å
Volume 220.8 Å³ per formula unit, formation energy -33.51 eV per formula unit

### Cs3Cr2I9
Space group P6_3/mmc (No. 194), 28 atoms in the conventional cell
Cell: a = 7.951 Å, c = 19.928 Å
Cs ×4 at 0.6667 0.3333 0.9270; neighbours 12 I at 3.91–4.27 Å
Cs ×2 at 0.0000 0.0000 0.7500; neighbours 12 I at 3.98 Å
Cr ×4 at 0.3333 0.6667 0.6621; neighbours 6 I at 2.67–2.79 Å
I ×12 at 0.6575 0.8287 0.5884; neighbours 1 Cr at 2.67 Å, 4 Cs at 3.91–3.99 Å
I ×6 at 0.4914 0.9827 0.7500; neighbours 2 Cr at 2.79 Å, 4 Cs at 3.98–4.27 Å
Volume 545.6 Å³ per formula unit, formation energy -15.94 eV per formula unit
Same arrangement of atoms: Rb3V2Br9, Cs3Er2I9, Cs3Fe2Cl9, Cs3Tm2I9

### Sr3Nb2N4
Space group P2_1/c (No. 14), 36 atoms in the conventional cell
Cell: a = 6.177 Å, b = 10.738 Å, c = 11.622 Å, β = 121.31 °
Sr ×4 at 0.8044 0.8561 0.4044; neighbours 5 N at 2.56–3.03 Å
Sr ×4 at 0.5343 0.1651 0.4276; neighbours 5 N at 2.63–2.85 Å
Sr ×4 at 0.6255 0.5022 0.4008; neighbours 6 N at 2.64–3.36 Å
Nb ×4 at 0.0036 0.4955 0.7367; neighbours 4 N at 1.93–2.21 Å, 2 Nb at 2.77–2.89 Å
Nb ×4 at 0.1432 0.7544 0.7511; neighbours 4 N at 1.92–2.30 Å, 2 Nb at 2.77–2.89 Å
N ×4 at 0.7914 0.6408 0.6614; neighbours 2 Nb at 1.93–2.22 Å, 4 Sr at 2.70–3.03 Å
N ×4 at 0.8377 0.3362 0.5967; neighbours 2 Nb at 1.92–2.21 Å, 4 Sr at 2.63–3.36 Å
N ×4 at 0.3438 0.5644 0.8190; neighbours 2 Nb at 1.95–2.30 Å, 4 Sr at 2.62–2.85 Å
N ×4 at 0.8572 0.4022 0.8503; neighbours 2 Nb at 1.98–2.19 Å, 4 Sr at 2.56–3.07 Å
Volume 164.6 Å³ per formula unit, formation energy -7.28 eV per formula unit

### PaCu2Sn
Space group Fm-3m (No. 225), 16 atoms in the conventional cell
Cell: a = 6.625 Å
Pa ×4 at 0.0000 0.0000 0.5000; neighbours 8 Cu at 2.87 Å, 6 Sn at 3.31 Å, 12 Pa at 4.68 Å
Cu ×8 at 0.2500 0.2500 0.7500; neighbours 4 Pa at 2.87 Å, 4 Sn at 2.87 Å
Sn ×4 at 0.0000 0.0000 0.0000; neighbours 8 Cu at 2.87 Å, 6 Pa at 3.31 Å
Volume 72.7 Å³ per formula unit, formation energy -0.89 eV per formula unit
Same arrangement of atoms: MgAcZn2, SmAgZn2, PmAgZn2, Li2AcSn

### Sn3P2N2O10
Space group P1 (No. 1), 34 atoms in the conventional cell
Cell: a = 7.367 Å, b = 7.657 Å, c = 10.130 Å, α = 85.77 °, β = 68.72 °, γ = 78.04 °
Sn ×1 at 0.9759 0.9310 0.1521; neighbours 3 O at 2.09–2.23 Å
Sn ×1 at 0.1285 0.4324 0.8477; neighbours 3 O at 2.09–2.23 Å
Sn ×1 at 0.5260 0.1731 0.3776; neighbours 4 O at 2.19–2.71 Å
Sn ×1 at 0.9206 0.2134 0.4462; neighbours 6 O at 1.98–2.20 Å
Sn ×1 at 0.3669 0.7136 0.5536; neighbours 6 O at 1.98–2.20 Å
Sn ×1 at 0.9039 0.6736 0.6221; neighbours 4 O at 2.19–2.71 Å
P ×1 at 0.8455 0.5520 0.3286; neighbours 4 O at 1.50–1.60 Å
P ×1 at 0.1744 0.0527 0.6712; neighbours 4 O at 1.50–1.60 Å
P ×1 at 0.5988 0.4360 0.7197; neighbours 4 O at 1.51–1.56 Å
P ×1 at 0.3183 0.9351 0.2800; neighbours 4 O at 1.51–1.56 Å
N ×1 at 0.5449 0.9443 0.8559; neighbours 1 O at 1.19 Å
N ×1 at 0.7081 0.1169 0.9475; neighbours 1 O at 1.19 Å
N ×1 at 0.6542 0.6132 0.0536; neighbours 1 O at 1.19 Å
N ×1 at 0.3976 0.4431 0.1452; neighbours 1 O at 1.19 Å
O ×1 at 0.8191 0.0302 0.3740; neighbours 3 Sn at 2.01–2.23 Å
O ×1 at 0.1934 0.5307 0.6258; neighbours 3 Sn at 2.01–2.23 Å
O ×1 at 0.8632 0.3637 0.2763; neighbours 1 P at 1.54 Å, 1 Sn at 2.12 Å
O ×1 at 0.1398 0.8647 0.7235; neighbours 1 P at 1.54 Å, 1 Sn at 2.12 Å
O ×1 at 0.5278 0.6297 0.6740; neighbours 1 P at 1.56 Å, 2 Sn at 1.98–2.71 Å
O ×1 at 0.7816 0.4543 0.7508; neighbours 1 P at 1.53 Å, 1 Sn at 2.19 Å
O ×1 at 0.5323 0.9533 0.2488; neighbours 1 P at 1.53 Å, 1 Sn at 2.19 Å
O ×1 at 0.2017 0.1289 0.3258; neighbours 1 P at 1.56 Å, 2 Sn at 1.98–2.71 Å
O ×1 at 0.6277 0.6424 0.3922; neighbours 1 P at 1.52 Å, 1 Sn at 2.02 Å
O ×1 at 0.9399 0.4961 0.4482; neighbours 1 P at 1.60 Å, 2 Sn at 2.20 Å
O ×1 at 0.3882 0.9963 0.5516; neighbours 1 P at 1.60 Å, 2 Sn at 2.20 Å
O ×1 at 0.0201 0.1429 0.6077; neighbours 1 P at 1.52 Å, 1 Sn at 2.02 Å
O ×1 at 0.6522 0.3034 0.5954; neighbours 1 P at 1.56 Å, 1 Sn at 2.02 Å
O ×1 at 0.2476 0.8029 0.4044; neighbours 1 P at 1.56 Å, 1 Sn at 2.02 Å
O ×1 at 0.9645 0.6675 0.2191; neighbours 1 P at 1.50 Å, 1 Sn at 2.09 Å
O ×1 at 0.1843 0.1685 0.7807; neighbours 1 P at 1.50 Å, 1 Sn at 2.09 Å
O ×1 at 0.4297 0.3806 0.8417; neighbours 1 P at 1.51 Å, 1 Sn at 2.15 Å
O ×1 at 0.2709 0.8792 0.1581; neighbours 1 P at 1.51 Å, 1 Sn at 2.15 Å
O ×1 at 0.6262 0.0299 0.9025; neighbours 2 N at 1.19 Å
O ×1 at 0.5264 0.5275 0.0985; neighbours 2 N at 1.19 Å
Volume 260.5 Å³ per formula unit, formation energy -23.25 eV per formula unit

### Tb5Ni2Bi
Space group I4/mcm (No. 140), 32 atoms in the conventional cell
Cell: a = 7.687 Å, c = 13.319 Å
Tb ×4 at 0.5000 0.5000 0.0000; neighbours 4 Ni at 3.01 Å, 2 Bi at 3.33 Å, 8 Tb at 3.42 Å
Tb ×16 at 0.6564 0.1564 0.1354; neighbours 3 Ni at 2.86–2.93 Å, 2 Bi at 3.28 Å, 11 Tb at 3.40–4.10 Å
Ni ×8 at 0.6312 0.1312 0.5000; neighbours 1 Ni at 2.85 Å, 8 Tb at 2.86–3.01 Å
Bi ×4 at 0.5000 0.5000 0.2500; neighbours 10 Tb at 3.28–3.33 Å
Volume 196.7 Å³ per formula unit, formation energy -4.18 eV per formula unit
Same arrangement of atoms: Dy5Pd2Bi, Ho5Au2Bi, Er5Au2Bi, Er5Ni2In

### Mg2PrCu9
Space group P6_3/mmc (No. 194), 24 atoms in the conventional cell
Cell: a = 5.032 Å, c = 16.150 Å
Pr ×2 at 0.3333 0.6667 0.7500; neighbours 18 Cu at 2.91–3.26 Å, 2 Mg at 3.53 Å, 6 Pr at 5.03 Å
Mg ×4 at 0.3333 0.6667 0.9683; neighbours 12 Cu at 2.87–2.95 Å, 3 Mg at 3.08 Å, 1 Pr at 3.53 Å
Cu ×2 at 0.6667 0.3333 0.7500; neighbours 9 Cu at 2.52–2.91 Å, 3 Pr at 2.91 Å
Cu ×12 at 0.8318 0.6637 0.8781; neighbours 7 Cu at 2.45–2.54 Å, 3 Mg at 2.87–2.91 Å, 2 Pr at 3.26 Å
Cu ×2 at 0.0000 0.0000 0.2500; neighbours 9 Cu at 2.54–2.91 Å, 3 Pr at 2.91 Å
Cu ×2 at 0.0000 0.0000 0.5000; neighbours 6 Cu at 2.45 Å, 6 Mg at 2.95 Å
Volume 177.1 Å³ per formula unit, formation energy -1.78 eV per formula unit
Same arrangement of atoms: Mg2NdCu9, Mg2LaCu9, Mg2CeCu9

## Relaxed crystal structure (±0.03 eV/atom)

Ag2BaSnSe4
Space group I222 (No. 23), 16 atoms in the conventional cell
Cell: a = 7.095 Å, b = 7.470 Å, c = 8.283 Å
Ba ×2 at 0.0000 0.5000 0.0000
Ag ×4 at 0.5000 0.5000 0.3157
Sn ×2 at 0.0000 0.5000 0.5000
Se ×8 at 0.2050 0.6966 0.3264
Volume 219.5 Å³ per formula unit, formation energy -0.880 eV/atom